Crystal structures (computed, ±0.05 eV per atom)

### HoBC
Space group Cmmm (No. 65), 12 atoms in the conventional cell
Cell: a = 3.358 Å, b = 16.231 Å, c = 3.464 Å
Ho ×4 at 0.5000 0.8610 0.0000; neighbours 4 C at 2.42 Å, 6 B at 2.74–2.88 Å, 7 Ho at 3.36–4.51 Å
B ×4 at 0.5000 0.7192 0.5000; neighbours 1 C at 1.49 Å, 2 B at 1.95 Å, 6 Ho at 2.74–2.88 Å
C ×4 at 0.5000 0.6275 0.5000; neighbours 1 B at 1.49 Å, 4 Ho at 2.42 Å
Volume 47.2 Å³ per formula unit, formation energy -0.37 eV per formula unit

---

### EuMnO3
Space group Pnma (No. 62), 20 atoms in the conventional cell
Cell: a = 5.848 Å, b = 7.414 Å, c = 5.325 Å
Eu ×4 at 0.9206 0.7500 0.0161; neighbours 9 O at 2.30–3.19 Å
Mn ×4 at 0.0000 0.5000 0.5000; neighbours 6 O at 1.91–2.22 Å
O ×8 at 0.3246 0.4503 0.7049; neighbours 2 Mn at 1.91–2.22 Å, 3 Eu at 2.33–2.58 Å
O ×4 at 0.4680 0.2500 0.1021; neighbours 2 Mn at 1.94 Å, 3 Eu at 2.30–3.19 Å
Volume 57.7 Å³ per formula unit, formation energy -14.08 eV per formula unit

---

### MgFe4S6O46
Space group P1 (No. 1), 57 atoms in the conventional cell
Cell: a = 7.111 Å, b = 8.034 Å, c = 16.440 Å, α = 97.58 °, β = 94.97 °, γ = 111.47 °
Mg ×1 at 0.0002 0.9998 0.0000; neighbours 6 O at 1.93–2.21 Å
Fe ×1 at 0.3371 0.4003 0.7635; neighbours 5 O at 1.62–1.93 Å
Fe ×1 at 0.6632 0.5994 0.2366; neighbours 5 O at 1.62–1.93 Å
Fe ×1 at 0.2345 0.3372 0.2667; neighbours 4 O at 1.72–1.86 Å
Fe ×1 at 0.7656 0.6628 0.7334; neighbours 4 O at 1.72–1.86 Å
S ×1 at 0.8892 0.9831 0.1872; neighbours 4 O at 1.42–1.52 Å
S ×1 at 0.1112 0.0166 0.8129; neighbours 4 O at 1.42–1.52 Å
S ×1 at 0.4725 0.3728 0.5946; neighbours 4 O at 1.41–1.60 Å
S ×1 at 0.5278 0.6271 0.4055; neighbours 4 O at 1.41–1.60 Å
S ×1 at 0.7408 0.3762 0.8373; neighbours 4 O at 1.42–1.59 Å
S ×1 at 0.2596 0.6237 0.1628; neighbours 4 O at 1.42–1.59 Å
O ×1 at 0.0225 0.1142 0.2635; neighbours 1 S at 1.52 Å, 1 Fe at 1.86 Å
O ×1 at 0.9783 0.8854 0.7366; neighbours 1 S at 1.52 Å, 1 Fe at 1.86 Å
O ×1 at 0.7019 0.0066 0.1710; neighbours 1 S at 1.42 Å
O ×1 at 0.2986 0.9932 0.8293; neighbours 1 S at 1.42 Å
O ×1 at 0.1319 0.1989 0.7952; neighbours 1 S at 1.49 Å, 1 Fe at 1.91 Å
O ×1 at 0.8684 0.8007 0.2049; neighbours 1 S at 1.49 Å, 1 Fe at 1.91 Å
O ×1 at 0.9866 0.9845 0.8811; neighbours 1 S at 1.48 Å, 1 Mg at 1.93 Å
O ×1 at 0.0135 0.0151 0.1189; neighbours 1 S at 1.48 Å, 1 Mg at 1.93 Å
O ×1 at 0.6878 0.5119 0.6316; neighbours 1 S at 1.54 Å, 1 Fe at 1.84 Å
O ×1 at 0.3124 0.4882 0.3685; neighbours 1 S at 1.54 Å, 1 Fe at 1.84 Å
O ×1 at 0.3474 0.4631 0.5675; neighbours 1 S at 1.42 Å
O ×1 at 0.6526 0.5365 0.4326; neighbours 1 S at 1.42 Å
O ×1 at 0.3905 0.2858 0.6733; neighbours 1 S at 1.60 Å, 1 Fe at 1.78 Å
O ×1 at 0.6099 0.7140 0.3269; neighbours 1 S at 1.60 Å, 1 Fe at 1.78 Å
O ×1 at 0.4896 0.2253 0.5428; neighbours 1 S at 1.41 Å
O ×1 at 0.5108 0.7746 0.4573; neighbours 1 S at 1.41 Å
O ×1 at 0.8438 0.3808 0.9167; neighbours 1 S at 1.43 Å
O ×1 at 0.1568 0.6191 0.0834; neighbours 1 S at 1.43 Å
O ×1 at 0.1420 0.4285 0.1841; neighbours 1 S at 1.59 Å, 1 Fe at 1.81 Å
O ×1 at 0.8583 0.5714 0.8160; neighbours 1 S at 1.59 Å, 1 Fe at 1.81 Å
O ×1 at 0.7331 0.2441 0.7694; neighbours 1 S at 1.42 Å
O ×1 at 0.2673 0.7558 0.2306; neighbours 1 S at 1.42 Å
O ×1 at 0.5317 0.3780 0.8467; neighbours 1 S at 1.51 Å, 1 Fe at 1.93 Å
O ×1 at 0.4687 0.6217 0.1534; neighbours 1 S at 1.51 Å, 1 Fe at 1.93 Å
O ×1 at 0.4754 0.3757 0.2423; neighbours 2 Fe at 1.72–1.82 Å
O ×1 at 0.5247 0.6240 0.7579; neighbours 2 Fe at 1.72–1.82 Å
O ×1 at 0.1675 0.4873 0.7466; neighbours 1 Fe at 1.62 Å
O ×1 at 0.8326 0.5122 0.2534; neighbours 1 Fe at 1.62 Å
O ×1 at 0.8830 0.2685 0.4417; neighbours 1 O at 1.21 Å
O ×1 at 0.1193 0.7381 0.5547; neighbours 1 O at 1.21 Å
O ×1 at 0.7695 0.2174 0.0535; neighbours 2 O at 1.24–1.29 Å
O ×1 at 0.2307 0.7821 0.9465; neighbours 2 O at 1.24–1.29 Å
O ×1 at 0.3828 0.0923 0.3613; neighbours 1 O at 1.20 Å
O ×1 at 0.6163 0.9053 0.6395; neighbours 1 O at 1.20 Å
O ×1 at 0.2252 0.2833 0.0222; neighbours 1 O at 1.20 Å, 1 Mg at 2.21 Å
O ×1 at 0.7754 0.7163 0.9779; neighbours 1 O at 1.20 Å, 1 Mg at 2.21 Å
O ×1 at 0.2555 0.9751 0.3877; neighbours 1 O at 1.20 Å
O ×1 at 0.7417 0.0235 0.6128; neighbours 1 O at 1.20 Å
O ×1 at 0.7422 0.0837 0.9949; neighbours 1 O at 1.29 Å, 1 Mg at 2.17 Å
O ×1 at 0.2582 0.9160 0.0050; neighbours 1 O at 1.29 Å, 1 Mg at 2.17 Å
O ×1 at 0.6257 0.2683 0.0573; neighbours 1 O at 1.24 Å
O ×1 at 0.3746 0.7313 0.9427; neighbours 1 O at 1.24 Å
O ×1 at 0.9414 0.1507 0.4560; neighbours 1 O at 1.21 Å
O ×1 at 0.0520 0.8524 0.5441; neighbours 1 O at 1.21 Å
O ×1 at 0.2831 0.3815 0.9726; neighbours 1 O at 1.20 Å
O ×1 at 0.7172 0.6183 0.0276; neighbours 1 O at 1.20 Å
Volume 857.1 Å³ per formula unit, formation energy -46.02 eV per formula unit

---

### Na2Ga8SiS11O48
Space group P1 (No. 1), 210 atoms in the conventional cell
Cell: a = 8.148 Å, b = 14.094 Å, c = 21.910 Å, α = 90.02 °, β = 90.10 °, γ = 90.07 °
Na: neighbours 6 to 8 O at 2.19–3.05 Å
Ga: neighbours 6 O at 1.75–2.16 Å
Si: neighbours 4 O at 1.60–1.63 Å
S: neighbours 4 O at 1.44–1.49 Å
O: neighbours 0 to 1 S at 1.44–1.49 Å, 1 Ga at 1.75–2.16 Å, 0 to 1 Na at 2.19–3.05 Å, 0 to 1 Si at 1.60–1.63 Å
Volume 838.7 Å³ per formula unit, formation energy -129.08 eV per formula unit

---

### LiOsN2
Space group I-42d (No. 122), 16 atoms in the conventional cell
Cell: a = 4.583 Å, c = 9.113 Å
Li ×4 at 0.0000 0.5000 0.7500; neighbours 4 N at 2.09 Å
Os ×4 at 0.5000 0.0000 0.7500; neighbours 4 N at 1.89 Å
N ×8 at 0.7122 0.2500 0.6250; neighbours 2 Os at 1.89 Å, 2 Li at 2.09 Å
Volume 47.9 Å³ per formula unit, formation energy 0.98 eV per formula unit
Same arrangement of atoms: ZnSnAs2, CuAlTe2, LiSbN2, BeSnAs2

---

### CePdSb3
Space group P4/nmm (No. 129), 10 atoms in the conventional cell, origin choice 2
Cell: a = 5.337 Å, c = 9.083 Å
Ce ×2 at 0.7500 0.7500 0.2363; neighbours 5 Pd at 3.01–3.99 Å, 13 Sb at 3.42–3.99 Å
Sb ×2 at 0.7500 0.2500 0.0000; neighbours 4 Pd at 2.80 Å, 4 Ce at 3.42 Å
Sb ×2 at 0.7500 0.2500 0.5000; neighbours 4 Sb at 2.89 Å, 4 Ce at 3.59 Å
Sb ×2 at 0.7500 0.7500 0.6220; neighbours 1 Pd at 2.57 Å, 4 Sb at 2.89 Å, 5 Ce at 3.50–3.99 Å
Pd ×2 at 0.7500 0.7500 0.9054; neighbours 5 Sb at 2.57–2.80 Å, 5 Ce at 3.01–3.99 Å
Volume 129.3 Å³ per formula unit, formation energy -2.52 eV per formula unit